# Crystal structures (calculated, machine-learned potential, ±0.7 kcal/mol per atom)

### MoO2
Space group C2/m (No. 12), 6 atoms in the conventional cell
Cell: a = 5.619 Å, b = 3.030 Å, c = 4.632 Å, β = 115.42 °
Mo ×2; neighbours 6 O at 2.02–2.08 Å
O ×4; neighbours 3 Mo at 2.02–2.08 Å
Volume 35.6 Å³ per formula unit, formation energy -110 kcal/mol

---

### MoO4
Space group Cc (No. 9), 20 atoms in the conventional cell
Cell: a = 5.318 Å, b = 13.582 Å, c = 4.583 Å, β = 109.67 °
Mo ×4; neighbours 6 O at 1.68–2.41 Å
O ×4; neighbours 1 Mo at 1.68 Å
O ×4; neighbours 1 Mo at 1.68 Å
O ×4; neighbours 1 O at 1.52 Å, 2 Mo at 1.97–2.41 Å
O ×4; neighbours 1 O at 1.52 Å, 2 Mo at 1.98–2.14 Å
Volume 77.9 Å³ per formula unit, formation energy -142 kcal/mol

---

### MoO3
Space group P2_1/m (No. 11), 8 atoms in the conventional cell
Cell: a = 3.949 Å, b = 3.687 Å, c = 7.070 Å, β = 103.71 °
Mo ×2; neighbours 6 O at 1.67–2.31 Å
O ×2; neighbours 2 Mo at 1.73–2.24 Å
O ×2; neighbours 3 Mo at 1.95–2.31 Å
O ×2; neighbours 1 Mo at 1.67 Å
Volume 50.0 Å³ per formula unit, formation energy -180 kcal/mol

---

### MoO2
Space group Cm (No. 8), 24 atoms in the conventional cell
Cell: a = 9.852 Å, b = 5.784 Å, c = 5.781 Å, β = 122.37 °
O ×2; neighbours 3 Mo at 1.86–2.16 Å
O ×4; neighbours 3 Mo at 1.99–2.08 Å
O ×2; neighbours 3 Mo at 2.00–2.05 Å
O ×2; neighbours 3 Mo at 1.99–2.06 Å
O ×4; neighbours 3 Mo at 1.97–2.06 Å
O ×2; neighbours 3 Mo at 2.03–2.07 Å
Mo ×4; neighbours 6 O at 1.99–2.16 Å, 2 Mo at 2.51–2.58 Å
Mo ×2; neighbours 6 O at 1.86–2.08 Å, 1 Mo at 2.59 Å
Mo ×2; neighbours 6 O at 2.03–2.07 Å, 3 Mo at 2.58–2.59 Å
Volume 34.8 Å³ per formula unit, formation energy -122 kcal/mol

---

### Mo3O7
Space group P2/m (No. 10), 10 atoms in the conventional cell
Cell: a = 5.687 Å, b = 3.757 Å, c = 6.274 Å, β = 114.62 °
Mo ×2; neighbours 6 O at 1.88–2.07 Å, 1 Mo at 2.60 Å
Mo ×1; neighbours 6 O at 1.88–1.96 Å
O ×2; neighbours 3 Mo at 1.96–2.07 Å
O ×2; neighbours 3 Mo at 1.96–2.06 Å
O ×1; neighbours 2 Mo at 1.88 Å
O ×2; neighbours 2 Mo at 1.88 Å
Volume 121.8 Å³ per formula unit, formation energy -442 kcal/mol

---

### Mo17O47
Space group Pba2 (No. 32), 128 atoms in the conventional cell
Cell: a = 19.580 Å, b = 21.542 Å, c = 3.955 Å
Mo ×4; neighbours 6 O at 1.75–2.21 Å, 1 Mo at 2.59 Å
Mo ×4; neighbours 6 O at 1.68–2.24 Å
Mo ×4; neighbours 7 O at 1.71–2.25 Å
Mo ×4; neighbours 6 O at 1.71–2.25 Å
Mo ×4; neighbours 6 O at 1.72–2.24 Å
Mo ×4; neighbours 6 O at 1.71–2.24 Å
Mo ×4; neighbours 6 O at 1.70–2.25 Å
Mo ×4; neighbours 6 O at 1.71–2.25 Å
Mo ×2; neighbours 6 O at 1.70–2.25 Å
O ×4; neighbours 2 Mo at 1.75–2.21 Å
O ×4; neighbours 2 Mo at 1.74–2.24 Å
O ×4; neighbours 2 Mo at 1.71–2.25 Å
O ×4; neighbours 2 Mo at 1.71–2.25 Å
O ×4; neighbours 2 Mo at 1.72–2.24 Å
O ×4; neighbours 2 Mo at 1.71–2.24 Å
O ×4; neighbours 2 Mo at 1.70–2.25 Å
O ×4; neighbours 2 Mo at 1.84–1.94 Å
O ×4; neighbours 3 Mo at 1.96–2.20 Å
O ×2; neighbours 2 Mo at 1.70–2.25 Å
O ×4; neighbours 2 Mo at 1.86–1.88 Å
O ×4; neighbours 2 Mo at 1.81–1.92 Å
O ×4; neighbours 2 Mo at 1.82–1.91 Å
O ×4; neighbours 3 Mo at 2.00–2.06 Å
O ×4; neighbours 2 Mo at 1.82–1.94 Å
O ×4; neighbours 2 Mo at 1.80–1.97 Å
O ×4; neighbours 2 Mo at 1.80–1.96 Å
O ×4; neighbours 2 Mo at 1.80–1.94 Å
O ×4; neighbours 3 Mo at 1.97–2.09 Å
O ×4; neighbours 3 Mo at 2.00–2.08 Å
O ×4; neighbours 2 Mo at 1.71–2.25 Å
O ×4; neighbours 1 Mo at 1.68 Å
O ×4; neighbours 3 Mo at 2.03 Å
O ×4; neighbours 3 Mo at 2.01–2.04 Å
Volume 834.0 Å³ per formula unit, formation energy -2904 kcal/mol

---

### MoO2
Space group P6_3/mmc (No. 194), 6 atoms in the conventional cell
Cell: a = 2.798 Å, c = 9.916 Å
Mo ×2; neighbours 6 O at 2.02 Å, 6 Mo at 2.80 Å
O ×4; neighbours 3 Mo at 2.02 Å
Volume 33.6 Å³ per formula unit, formation energy -134 kcal/mol

---

### Mo9O26
Space group P2/c (No. 13), 70 atoms in the conventional cell
Cell: a = 14.560 Å, b = 4.027 Å, c = 16.860 Å, β = 95.34 °
Mo ×4; neighbours 6 O at 1.71–2.32 Å
Mo ×4; neighbours 6 O at 1.71–2.33 Å
Mo ×4; neighbours 6 O at 1.70–2.33 Å
Mo ×4; neighbours 6 O at 1.70–2.33 Å
Mo ×2; neighbours 6 O at 1.70–2.33 Å
O ×4; neighbours 2 Mo at 1.82–2.02 Å
O ×4; neighbours 3 Mo at 1.96–2.14 Å
O ×4; neighbours 2 Mo at 1.78–2.02 Å
O ×4; neighbours 2 Mo at 1.79–1.99 Å
O ×4; neighbours 2 Mo at 1.80–1.98 Å
O ×2; neighbours 2 Mo at 1.70–2.33 Å
O ×4; neighbours 2 Mo at 1.70–2.33 Å
O ×4; neighbours 2 Mo at 1.70–2.33 Å
O ×4; neighbours 2 Mo at 1.71–2.33 Å
O ×4; neighbours 2 Mo at 1.71–2.32 Å
O ×2; neighbours 2 Mo at 1.87 Å
O ×4; neighbours 2 Mo at 1.84–1.91 Å
O ×4; neighbours 2 Mo at 1.82–1.92 Å
O ×4; neighbours 2 Mo at 1.81–1.95 Å
Volume 492.1 Å³ per formula unit, formation energy -1579 kcal/mol